Crystal structures of Ga3Sn (calculated, ±0.6 kcal/mol)

a) Pm-3m, 81.7 Å³ per formula unit, energy above the lowest 0.2 kcal/mol; a = 4.339 Å
   Ga (0.500, 0.000, 0.000): 4 Sn at 3.07 Å
   Sn (0.500, 0.500, 0.500): 12 Ga at 3.07 Å
b) I4/mmm, 81.7 Å³ per formula unit, energy above the lowest 0.0 kcal/mol; a = 4.487 Å, c = 8.115 Å
   Ga (0.000, 0.500, 0.250): 4 Sn at 3.02 Å, 4 Ga at 3.02 Å
   Ga (0.500, 0.500, 0.000): 8 Ga at 3.02 Å, 4 Sn at 3.17 Å
   Sn (0.000, 0.000, 0.000): 12 Ga at 3.02–3.17 Å
c) Fm-3m, 82.3 Å³ per formula unit, energy above the lowest 1.4 kcal/mol; a = 6.904 Å
   Ga (0.250, 0.250, 0.750): 4 Sn at 2.99 Å, 4 Ga at 2.99 Å
   Ga (0.000, 0.000, 0.000): 8 Ga at 2.99 Å
   Sn (0.000, 0.000, 0.500): 8 Ga at 2.99 Å

* * *

Crystal structures of Ga3Te (±7 meV/atom)

A) P6_3/mmc, 89.8 Å³ per formula unit, energy above the lowest 95 meV/atom; a = 6.402 Å, c = 5.060 Å
   Ga (0.316, 0.158, 0.750): 2 Ga at 3.03 Å, 4 Te at 3.19 Å
   Te (0.667, 0.333, 0.250): 12 Ga at 3.19 Å

B) Cm, 87.0 Å³ per formula unit, energy above the lowest 0 meV/atom; a = 6.221 Å, b = 5.212 Å, c = 6.155 Å, β = 119.4 °
   Ga (0.186, 0.500, 0.541): 4 Ga at 2.61–2.67 Å, 1 Te at 2.93 Å
   Ga (0.577, 0.500, 0.486): 4 Ga at 2.61–2.69 Å, 1 Te at 2.87 Å
   Ga (0.537, 0.000, 0.880): 2 Ga at 2.67–2.69 Å, 3 Te at 2.87–2.97 Å
   Te (0.200, 0.000, 0.093): 5 Ga at 2.87–2.97 Å